Crystal structures (calculated, ±3 kJ/mol per atom)

MgCu2I4O12
Space group Pm (No. 6), 19 atoms in the conventional cell
Cell: a = 5.397 Å, b = 5.990 Å, c = 8.479 Å, β = 90.40 °
Mg ×1 at 0.0199 0.5000 0.6012; neighbours 4 O at 1.96–2.03 Å
Cu ×2 at 0.5285 0.2476 0.4941; neighbours 4 O at 2.05–2.32 Å
I ×1 at 0.4706 0.0000 0.1570; neighbours 3 O at 1.82 Å
I ×1 at 0.9719 0.5000 0.2286; neighbours 3 O at 1.81–1.83 Å
I ×1 at 0.0120 0.0000 0.7840; neighbours 3 O at 1.79–1.85 Å
I ×1 at 0.5444 0.5000 0.8633; neighbours 3 O at 1.80–1.89 Å
O ×2 at 0.1885 0.7636 0.7002; neighbours 1 I at 1.85 Å, 1 Mg at 2.00 Å
O ×2 at 0.7781 0.7248 0.3011; neighbours 1 I at 1.81 Å, 1 Cu at 2.13 Å
O ×1 at 0.6522 0.5000 0.6513; neighbours 1 I at 1.89 Å, 1 Mg at 2.03 Å, 2 Cu at 2.12 Å
O ×1 at 0.3666 0.0000 0.3620; neighbours 1 I at 1.83 Å, 2 Cu at 2.05 Å
O ×1 at 0.1863 0.5000 0.3970; neighbours 1 I at 1.83 Å, 1 Mg at 1.96 Å
O ×2 at 0.7439 0.2779 0.9295; neighbours 1 I at 1.80 Å
O ×2 at 0.2804 0.2288 0.0828; neighbours 1 I at 1.82 Å
O ×1 at 0.7624 0.0000 0.6437; neighbours 1 I at 1.79 Å, 2 Cu at 2.32 Å
Volume 274.1 Å³ per formula unit, formation energy -1134 kJ/mol

Sr2MgCuI2O2
Space group I4mm (No. 107), 16 atoms in the conventional cell
Cell: a = 3.997 Å, c = 26.765 Å
Sr ×2 at 0.0000 0.0000 0.4457; neighbours 4 O at 2.57 Å, 4 I at 3.37 Å
Sr ×2 at 0.5000 0.5000 0.0652; neighbours 4 O at 2.55 Å, 4 I at 3.38 Å
Mg ×2 at 0.0000 0.0000 0.2601; neighbours 1 I at 3.35 Å
Cu ×2 at 0.0000 0.0000 0.0057; neighbours 4 O at 2.00 Å
I ×2 at 0.0000 0.0000 0.1348; neighbours 1 Mg at 3.35 Å, 4 Sr at 3.38 Å
I ×2 at 0.5000 0.5000 0.3768; neighbours 4 Sr at 3.37 Å
O ×4 at 0.5000 0.0000 0.0059; neighbours 2 Cu at 2.00 Å, 4 Sr at 2.55–2.57 Å
Volume 213.8 Å³ per formula unit, formation energy -1274 kJ/mol